Mixtures of solids and their lowest-energy products at 0 K (calculated, machine-learned potential)

3 K2Se + Ga2Se3 -> 2 K3GaSe3   −2.48 ± 0.4 eV
KI + Cr: no products of lower energy found
PF5 + MnF4: no products of lower energy found
3 WO2 + 4 Al -> 3 W + 2 Al2O3   −16.48 ± 0.3 eV
SnO2 + 2 Be -> Sn + 2 BeO   −6.66 ± 0.1 eV
3 SnS + 2 Dy -> 3 Sn + Dy2S3   −8.80 ± 0.3 eV
ZrI4 + AlI3: no products of lower energy found
4 Tm2Te3 + 5 Ti -> Ti5Te4 + 8 TmTe   −0.24 ± 1 eV
Rb2Se + MoSe2: no products of lower energy found
CaBr2 + RbBr -> RbCaBr3   −0.22 ± 0.04 eV


RbI + Lu: no products of lower energy found

IrTe2 + Gd2Te3: no products of lower energy found

GdCl3 + ScCl3: no products of lower energy found


CdI2 + Zn ⟶ Cd + ZnI2   -0.12 ± 0.08 eV
NdCl3 + FeCl3: no products of lower energy found
PF5 + Xe: no products of lower energy found
CoF2 + MnF4 ⟶ CoF3 + MnF3   -0.54 ± 0.06 eV
8 PdTe + HfTe2 ⟶ HfPd3 + 5 PdTe2   -0.06 ± 0.6 eV
RuO2 + Rh: no products of lower energy found
SbF3 + TaF5: no products of lower energy found
CaF2 + Ag: no products of lower energy found
CdO + Tb2O3: no products of lower energy found
VF5 + HfF4: no products of lower energy found


EuTe + Tb: no products of lower energy found
6 Ta2O5 + 20 Eu -> 8 Ta + 15 EuO + Eu5Ta4O15   -4238 ± 80 kJ/mol
ZnTe + Sb2Te3: no products of lower energy found